# Relaxed crystal structure (calculated, ±1.2 kcal/mol per atom)

ZnAlH20B5C5N5O10
Space group P1 (No. 1), 94 atoms in the conventional cell
Cell: a = 7.330 Å, b = 9.072 Å, c = 13.652 Å, α = 77.88 °, β = 77.37 °, γ = 69.10 °
Al: neighbours 4 O at 1.72–1.75 Å
Zn: neighbours 5 N at 2.06–2.23 Å
B: neighbours 3 to 4 O at 1.33–1.48 Å
H: neighbours 0 to 1 C at 1.09 Å, 0 to 1 N at 1.01 Å
C: neighbours 2 H at 1.09 Å, 1 N at 1.47 Å, 1 C at 1.51–1.53 Å
N: neighbours 2 H at 1.01 Å, 1 C at 1.47 Å, 1 Zn at 2.06–2.23 Å
O: neighbours 1 to 2 B at 1.33–1.48 Å, 0 to 1 Al at 1.72–1.75 Å
Volume 409.4 Å³ per formula unit, formation energy −1220 kcal/mol